Relaxed crystal structure (computed, ±0.03 eV per atom)

### Ta2N3F
Space group P6/mmm (No. 191), 6 atoms in the conventional cell
Cell: a = 5.367 Å, c = 2.784 Å
Ta ×2 at 0.3333 0.6667 0.5000
N ×3 at 0.5000 0.0000 0.0000
F ×1 at 0.0000 0.0000 0.0000
Volume 69.4 Å³ per formula unit, formation energy -5.30 eV per formula unit